# Crystal structures (computed, from a machine-learned potential, ±0.05 eV/atom)

### Li4RhH5
Space group I4/m (No. 87), 20 atoms in the conventional cell
Cell: a = 6.283 Å, c = 3.962 Å
Li ×8 at 0.1082 0.7112 0.0000; neighbours 6 H at 1.94–2.31 Å
H ×2 at 0.0000 0.0000 0.0000; neighbours 4 Li at 1.94 Å, 2 Rh at 1.98 Å
H ×8 at 0.7329 0.9273 0.5000; neighbours 1 Rh at 1.74 Å, 5 Li at 1.95–2.31 Å
Rh ×2 at 0.0000 0.0000 0.5000; neighbours 6 H at 1.74–1.98 Å
Volume 78.2 Å³ per formula unit, formation energy −0.402 eV/atom

### HfPdAs
Space group P-62m (No. 189), 9 atoms in the conventional cell
Cell: a = 6.666 Å, c = 3.870 Å
Hf ×3 at 0.5964 0.0000 0.5000; neighbours 5 As at 2.69–2.80 Å, 6 Pd at 2.95–3.06 Å, 6 Hf at 3.51–3.87 Å
As ×2 at 0.3333 0.6667 0.0000; neighbours 3 Pd at 2.49 Å, 6 Hf at 2.80 Å
As ×1 at 0.0000 0.0000 0.5000; neighbours 6 Pd at 2.61 Å, 3 Hf at 2.69 Å
Pd ×3 at 0.2626 0.0000 0.0000; neighbours 4 As at 2.49–2.61 Å, 6 Hf at 2.95–3.06 Å, 2 Pd at 3.03 Å
Volume 49.6 Å³ per formula unit, formation energy −0.938 eV/atom

### Mg2Si3
Space group C2/m (No. 12), 20 atoms in the conventional cell
Cell: a = 10.600 Å, b = 3.619 Å, c = 9.488 Å, β = 100.38 °
Mg ×4 at 0.3638 0.5000 0.9921; neighbours 7 Si at 2.79–2.95 Å, 3 Mg at 2.86–3.04 Å
Mg ×4 at 0.3907 0.5000 0.5884; neighbours 9 Si at 2.84–3.13 Å, 1 Mg at 3.10 Å
Si ×4 at 0.1360 0.5000 0.6465; neighbours 3 Si at 2.41–2.43 Å, 5 Mg at 2.84–3.13 Å
Si ×4 at 0.2349 0.5000 0.2310; neighbours 3 Si at 2.39–2.43 Å, 5 Mg at 2.84–2.97 Å
Si ×4 at 0.4947 0.0000 0.8189; neighbours 2 Si at 2.39 Å, 6 Mg at 2.79–2.95 Å
Volume 89.5 Å³ per formula unit, formation energy 0.101 eV/atom

### KMg6P7O24
Space group P2_1/m (No. 11), 76 atoms in the conventional cell
Cell: a = 5.242 Å, b = 26.249 Å, c = 6.349 Å, β = 107.35 °
K ×2 at 0.2412 0.7500 0.1250; neighbours 12 O at 2.69–3.36 Å
Mg ×4 at 0.3073 0.5965 0.4066; neighbours 6 O at 2.06–2.28 Å
Mg ×4 at 0.7093 0.5499 0.1889; neighbours 5 O at 1.99–2.09 Å
Mg ×4 at 0.6364 0.6833 0.7651; neighbours 6 O at 2.00–2.26 Å
P ×4 at 0.2002 0.6094 0.8713; neighbours 4 O at 1.49–1.59 Å
P ×4 at 0.8000 0.5249 0.7028; neighbours 4 O at 1.51–1.59 Å
P ×4 at 0.7666 0.6675 0.2974; neighbours 4 O at 1.49–1.63 Å
P ×2 at 0.0605 0.7500 0.5904; neighbours 4 O at 1.50–1.56 Å
O ×4 at 0.5748 0.6662 0.4354; neighbours 1 P at 1.52 Å, 2 Mg at 2.07–2.28 Å, 1 K at 3.12 Å
O ×4 at 0.9899 0.6479 0.8677; neighbours 1 P at 1.49 Å, 1 Mg at 2.00 Å, 1 K at 3.21 Å
O ×4 at 0.3736 0.5955 0.1025; neighbours 1 P at 1.52 Å, 2 Mg at 2.06 Å
O ×4 at 0.9047 0.4723 0.6735; neighbours 1 P at 1.52 Å, 2 Mg at 2.04–2.10 Å
O ×4 at 0.9119 0.6182 0.2907; neighbours 1 P at 1.51 Å, 2 Mg at 2.06–2.09 Å
O ×4 at 0.6511 0.6936 0.0807; neighbours 1 P at 1.49 Å, 1 Mg at 2.00 Å, 2 K at 2.69–3.36 Å
O ×2 at 0.8613 0.7500 0.7183; neighbours 1 P at 1.50 Å, 2 Mg at 2.18 Å, 1 K at 2.75 Å
O ×4 at 0.0711 0.5566 0.7720; neighbours 2 P at 1.59 Å
O ×4 at 0.0170 0.7031 0.4319; neighbours 2 P at 1.56–1.63 Å, 1 K at 2.84 Å
O ×4 at 0.6654 0.5268 0.8815; neighbours 1 P at 1.51 Å, 1 Mg at 1.99 Å
O ×4 at 0.6309 0.5480 0.4864; neighbours 1 P at 1.52 Å, 2 Mg at 2.05 Å
O ×2 at 0.3520 0.7500 0.7147; neighbours 1 P at 1.50 Å, 2 Mg at 2.26 Å, 1 K at 2.83 Å
O ×4 at 0.3679 0.6240 0.7213; neighbours 1 P at 1.53 Å, 2 Mg at 2.06 Å
Volume 417.0 Å³ per formula unit, formation energy −2.885 eV/atom

### SrNi2Eu3O8
Space group Amm2 (No. 38), 28 atoms in the conventional cell
Cell: a = 5.291 Å, b = 5.257 Å, c = 12.210 Å
Sr ×2 at 0.5000 0.5000 0.1428; neighbours 9 O at 2.36–2.68 Å
Eu ×2 at 0.0000 0.0000 0.1369; neighbours 9 O at 2.22–2.69 Å
Eu ×2 at 0.0000 0.5000 0.3606; neighbours 9 O at 2.25–2.68 Å
Eu ×2 at 0.5000 0.0000 0.3629; neighbours 9 O at 2.25–2.70 Å
Ni ×2 at 0.0000 0.5000 0.0039; neighbours 6 O at 1.83–2.26 Å
Ni ×2 at 0.5000 0.0000 0.0040; neighbours 6 O at 1.91–2.13 Å
O ×2 at 0.0000 0.0000 0.3190; neighbours 5 Eu at 2.22–2.70 Å, 1 Ni at 2.26 Å
O ×2 at 0.5000 0.5000 0.3358; neighbours 1 Ni at 2.05 Å, 1 Sr at 2.36 Å, 4 Eu at 2.65 Å
O ×2 at 0.5000 0.0000 0.1785; neighbours 1 Ni at 2.13 Å, 3 Eu at 2.25–2.69 Å, 2 Sr at 2.66 Å
O ×2 at 0.0000 0.5000 0.1765; neighbours 1 Ni at 2.11 Å, 3 Eu at 2.25–2.67 Å, 2 Sr at 2.68 Å
O ×8 at 0.7610 0.7493 0.4948; neighbours 2 Ni at 1.83–1.91 Å, 3 Eu at 2.45–2.52 Å, 1 Sr at 2.63 Å
Volume 169.8 Å³ per formula unit, formation energy −2.631 eV/atom

### K2LiNd4Nb2O12
Space group P1 (No. 1), 21 atoms in the conventional cell
Cell: a = 5.734 Å, b = 6.942 Å, c = 8.619 Å, α = 103.92 °, β = 90.25 °, γ = 113.97 °
K ×1 at 0.8585 0.7796 0.5302; neighbours 9 O at 2.61–3.46 Å
K ×1 at 0.1278 0.1985 0.4587; neighbours 7 O at 2.51–3.03 Å
Li ×1 at 0.0325 0.5152 0.5840; neighbours 3 O at 1.78–1.82 Å
Nd ×1 at 0.8723 0.7260 0.0627; neighbours 8 O at 2.37–2.64 Å
Nd ×1 at 0.4274 0.8384 0.8110; neighbours 7 O at 2.27–2.61 Å
Nd ×1 at 0.5974 0.1790 0.2082; neighbours 7 O at 2.30–2.52 Å
Nd ×1 at 0.1257 0.2550 0.9338; neighbours 8 O at 2.35–2.93 Å
Nb ×1 at 0.3445 0.6776 0.2960; neighbours 5 O at 1.86–2.01 Å
Nb ×1 at 0.6347 0.3099 0.7136; neighbours 5 O at 1.91–2.13 Å
O ×1 at 0.4692 0.4646 0.1728; neighbours 1 Nb at 1.98 Å, 3 Nd at 2.46–2.64 Å, 1 K at 3.46 Å
O ×1 at 0.2987 0.0863 0.7084; neighbours 1 Nb at 1.91 Å, 2 Nd at 2.45 Å, 2 K at 2.70–2.76 Å
O ×1 at 0.2560 0.0034 0.0096; neighbours 4 Nd at 2.28–2.40 Å
O ×1 at 0.6823 0.8919 0.2931; neighbours 1 Nb at 1.91 Å, 2 Nd at 2.50–2.53 Å, 2 K at 2.68 Å
O ×1 at 0.7802 0.1015 0.7141; neighbours 1 Nb at 1.94 Å, 2 Nd at 2.42 Å, 2 K at 2.61–2.99 Å
O ×1 at 0.7607 0.9987 0.0099; neighbours 4 Nd at 2.27–2.37 Å
O ×1 at 0.2207 0.8932 0.2914; neighbours 1 Nb at 1.91 Å, 2 Nd at 2.49–2.52 Å, 2 K at 2.51–2.94 Å
O ×1 at 0.5159 0.5262 0.8368; neighbours 1 Nb at 1.98 Å, 3 Nd at 2.48–2.57 Å
O ×1 at 0.3258 0.6405 0.5034; neighbours 1 Li at 1.78 Å, 1 Nb at 1.86 Å, 1 Nd at 2.61 Å, 3 K at 2.73–3.19 Å
O ×1 at 0.7056 0.3558 0.4993; neighbours 1 Li at 1.78 Å, 1 Nb at 1.97 Å, 1 Nd at 2.46 Å, 3 K at 2.65–3.03 Å
O ×1 at 0.0110 0.5607 0.7997; neighbours 1 Li at 1.82 Å, 1 Nb at 2.13 Å, 3 Nd at 2.37–2.93 Å, 1 K at 3.35 Å
O ×1 at 0.0087 0.4700 0.1632; neighbours 1 Nb at 2.01 Å, 3 Nd at 2.45–2.53 Å
Volume 302.2 Å³ per formula unit, formation energy −3.069 eV/atom